# Crystal structure (calculated, ±5 kJ/mol per atom)

### Na3GaN2
Space group I4_1/amd (No. 141), 48 atoms in the conventional cell, origin choice 2
Cell: a = 8.050 Å, c = 12.457 Å
Na ×8 at 0.0000 0.7500 0.2498; neighbours 2 N at 2.28 Å
Na ×16 at 0.2649 0.4851 0.1250; neighbours 4 N at 2.50–2.62 Å
Ga ×8 at 0.5000 0.2500 0.9888; neighbours 2 N at 1.77 Å
N ×16 at 0.7190 0.2500 0.9797; neighbours 1 Ga at 1.77 Å, 5 Na at 2.28–2.62 Å
Volume 100.9 Å³ per formula unit, formation energy -38 kJ/mol